Relaxed crystal structure (computed, machine-learned potential, ±0.7 kcal/mol per atom)

### Ba3CaRu2O9
Space group P6_3/mmc (No. 194), 30 atoms in the conventional cell
Cell: a = 5.867 Å, c = 14.584 Å
Ba ×4 at 0.6667 0.3333 0.9026; neighbours 12 O at 2.89–3.17 Å
Ba ×2 at 0.0000 0.0000 0.2500; neighbours 12 O at 2.94 Å
Ca ×2 at 0.0000 0.0000 0.5000; neighbours 6 O at 2.23 Å
Ru ×4 at 0.3333 0.6667 0.8419; neighbours 6 O at 1.87–2.04 Å, 1 Ru at 2.68 Å
O ×12 at 0.6462 0.8231 0.9097; neighbours 1 Ru at 1.87 Å, 1 Ca at 2.23 Å, 4 Ba at 2.94–3.17 Å
O ×6 at 0.4851 0.9702 0.7500; neighbours 2 Ru at 2.04 Å, 4 Ba at 2.89–2.94 Å
Volume 217.3 Å³ per formula unit, formation energy -801 kcal/mol
Same arrangement of atoms: Ba3Cr2MoO9, Ba3NiRu2O9, Ba3LuIr2O9, Ba3YIr2O9

* * *

Relaxed crystal structure (±0.05 eV/atom)

### SmErTl2
Space group Fm-3m (No. 225), 16 atoms in the conventional cell
Cell: a = 7.539 Å
Sm ×4 at 0.0000 0.0000 0.0000; neighbours 8 Tl at 3.26 Å, 6 Er at 3.77 Å
Er ×4 at 0.0000 0.5000 0.0000; neighbours 8 Tl at 3.26 Å, 6 Sm at 3.77 Å
Tl ×8 at 0.2500 0.7500 0.7500; neighbours 4 Er at 3.26 Å, 4 Sm at 3.26 Å
Volume 107.1 Å³ per formula unit, formation energy -0.530 eV/atom